## Relaxed crystal structures (calculated, ±0.7 kcal/mol per atom)

HgC2N2O2
Space group Cmce (No. 64), 28 atoms in the conventional cell
Cell: a = 5.321 Å, b = 10.536 Å, c = 7.385 Å
Hg ×4 at 0.5000 0.0000 0.0000; neighbours 2 C at 2.02 Å
C ×8 at 0.5000 0.1791 0.0968; neighbours 1 N at 1.16 Å, 1 Hg at 2.02 Å
N ×8 at 0.5000 0.2883 0.1199; neighbours 1 C at 1.16 Å, 1 O at 1.23 Å
O ×8 at 0.5000 0.4039 0.1443; neighbours 1 N at 1.23 Å
Volume 103.5 Å³ per formula unit, formation energy 68 kcal/mol

---

HgCN2O3
Space group P3m1 (No. 156), 7 atoms in the conventional cell
Cell: a = 5.382 Å, c = 5.280 Å
Hg ×1 at 0.0000 0.0000 0.0228; neighbours 1 C at 2.04 Å, 1 N at 2.08 Å, 6 O at 2.72 Å
C ×1 at 0.0000 0.0000 0.4101; neighbours 1 N at 1.15 Å, 1 Hg at 2.04 Å
N ×1 at 0.0000 0.0000 0.6282; neighbours 1 C at 1.15 Å, 1 Hg at 2.08 Å
N ×1 at 0.6667 0.3333 0.9845; neighbours 3 O at 1.25 Å
O ×3 at 0.5322 0.0645 0.9848; neighbours 1 N at 1.25 Å, 2 Hg at 2.72 Å
Volume 132.5 Å³ per formula unit, formation energy -3 kcal/mol

---

RbHgC3N3O3
Space group Pnma (No. 62), 44 atoms in the conventional cell
Cell: a = 10.339 Å, b = 4.041 Å, c = 17.844 Å
Rb ×4 at 0.0857 0.2500 0.8381; neighbours 5 O at 2.86–2.95 Å, 3 N at 3.04–3.06 Å
Hg ×4 at 0.1474 0.2500 0.4644; neighbours 4 N at 2.09–2.50 Å
C ×4 at 0.1174 0.2500 0.3014; neighbours 1 O at 1.19 Å, 1 N at 1.20 Å
C ×4 at 0.1247 0.2500 0.0313; neighbours 1 N at 1.20 Å, 1 O at 1.20 Å
C ×4 at 0.1260 0.2500 0.6260; neighbours 1 O at 1.18 Å, 1 N at 1.21 Å
N ×4 at 0.0602 0.2500 0.5701; neighbours 1 C at 1.21 Å, 1 Hg at 2.09 Å
N ×4 at 0.7174 0.2500 0.5086; neighbours 1 C at 1.20 Å, 2 Hg at 2.50 Å, 1 Rb at 3.06 Å
N ×4 at 0.1962 0.2500 0.3508; neighbours 1 C at 1.20 Å, 1 Hg at 2.09 Å, 2 Rb at 3.04 Å
O ×4 at 0.0306 0.2500 0.0708; neighbours 1 C at 1.20 Å, 2 Rb at 2.86 Å
O ×4 at 0.1850 0.2500 0.6828; neighbours 1 C at 1.18 Å, 1 Rb at 2.95 Å
O ×4 at 0.0444 0.2500 0.2501; neighbours 1 C at 1.19 Å, 2 Rb at 2.89 Å
Volume 186.4 Å³ per formula unit, formation energy -156 kcal/mol

---

HgC6N2S4
Space group C2/c (No. 15), 52 atoms in the conventional cell
Cell: a = 18.388 Å, b = 6.935 Å, c = 9.880 Å, β = 122.21 °
Hg ×4 at 0.5000 0.5000 0.5000; neighbours 6 S at 2.39–3.11 Å
C ×8 at 0.3923 0.2901 0.1908; neighbours 1 N at 1.43 Å, 2 S at 1.64–1.70 Å
C ×8 at 0.3430 0.9567 0.0395; neighbours 1 N at 1.33 Å, 1 C at 1.53 Å
C ×8 at 0.7989 0.6142 0.9125; neighbours 1 N at 1.33 Å, 1 C at 1.53 Å
S ×8 at 0.4456 0.1925 0.3776; neighbours 1 C at 1.70 Å, 1 Hg at 2.39 Å
S ×8 at 0.3824 0.5175 0.1370; neighbours 1 C at 1.64 Å, 2 Hg at 3.05–3.11 Å
N ×8 at 0.3514 0.1454 0.0691; neighbours 3 C at 1.33–1.43 Å
Volume 266.5 Å³ per formula unit, formation energy 367 kcal/mol

---

HgC2N2S2
Space group C2/m (No. 12), 14 atoms in the conventional cell
Cell: a = 10.869 Å, b = 3.974 Å, c = 6.314 Å, β = 95.80 °
Hg ×2 at 0.5000 0.5000 0.5000; neighbours 2 S at 2.39 Å, 4 N at 2.75 Å
C ×4 at 0.7364 0.0000 0.2766; neighbours 1 N at 1.17 Å, 1 S at 1.67 Å
S ×4 at 0.8708 0.0000 0.1707; neighbours 1 C at 1.67 Å, 1 Hg at 2.39 Å
N ×4 at 0.6403 0.0000 0.3445; neighbours 1 C at 1.17 Å, 2 Hg at 2.75 Å
Volume 135.6 Å³ per formula unit, formation energy 49 kcal/mol

---

ZnHgC4N4S4
Space group I-4 (No. 82), 28 atoms in the conventional cell
Cell: a = 11.046 Å, c = 4.373 Å
Zn ×2 at 0.0000 0.5000 0.2500; neighbours 4 N at 1.96 Å
Hg ×2 at 0.5000 0.5000 0.5000; neighbours 4 S at 2.56 Å
C ×8 at 0.7726 0.5806 0.6213; neighbours 1 N at 1.16 Å, 1 S at 1.65 Å
S ×8 at 0.6511 0.6270 0.8069; neighbours 1 C at 1.65 Å, 1 Hg at 2.56 Å
N ×8 at 0.8597 0.5491 0.4947; neighbours 1 C at 1.16 Å, 1 Zn at 1.96 Å
Volume 266.8 Å³ per formula unit, formation energy 34 kcal/mol